Relaxed crystal structure (computed, machine-learned potential, ±5 kJ/mol per atom)

### HfZrV4
Space group F-43m (No. 216), 24 atoms in the conventional cell
Cell: a = 7.361 Å
Hf ×4 at 0.2500 0.2500 0.7500
Zr ×4 at 0.0000 0.0000 0.0000
V ×16 at 0.8751 0.6249 0.1249
Volume 99.7 Å³ per formula unit, formation energy 22 kJ/mol

* * *

Relaxed crystal structures

MgSi2
Space group P-1 (No. 2), 24 atoms in the conventional cell
Cell: a = 6.072 Å, b = 7.020 Å, c = 9.924 Å, α = 92.20 °, β = 96.30 °, γ = 90.09 °
Mg ×2; neighbours 9 Si at 2.69–3.05 Å, 3 Mg at 3.08–3.21 Å
Mg ×2; neighbours 8 Si at 2.77–3.11 Å, 2 Mg at 3.03–3.19 Å
Mg ×2; neighbours 9 Si at 2.77–3.14 Å, 3 Mg at 3.08–3.21 Å
Mg ×2; neighbours 8 Si at 2.72–3.09 Å, 3 Mg at 3.03–3.19 Å
Si ×2; neighbours 4 Si at 2.36–2.57 Å, 4 Mg at 2.88–3.11 Å
Si ×2; neighbours 3 Si at 2.38–2.63 Å, 4 Mg at 2.78–2.96 Å
Si ×2; neighbours 2 Si at 2.36–2.39 Å, 6 Mg at 2.69–3.09 Å
Si ×2; neighbours 4 Si at 2.40–2.53 Å, 3 Mg at 2.83–2.96 Å
Si ×2; neighbours 3 Si at 2.39–2.47 Å, 5 Mg at 2.80–2.98 Å
Si ×2; neighbours 3 Si at 2.40–2.53 Å, 3 Mg at 2.84–3.09 Å
Si ×2; neighbours 4 Si at 2.38–2.63 Å, 4 Mg at 2.77–3.14 Å
Si ×2; neighbours 3 Si at 2.38–2.57 Å, 5 Mg at 2.72–2.98 Å
Volume 52.5 Å³ per formula unit, formation energy 44 kJ/mol

---

Lu2OsPd
Space group Fm-3m (No. 225), 16 atoms in the conventional cell
Cell: a = 6.690 Å
Lu ×8; neighbours 4 Pd at 2.90 Å, 4 Os at 2.90 Å, 6 Lu at 3.35 Å
Os ×4; neighbours 8 Lu at 2.90 Å, 6 Pd at 3.35 Å
Pd ×4; neighbours 8 Lu at 2.90 Å, 6 Os at 3.35 Å
Volume 74.9 Å³ per formula unit, formation energy -237 kJ/mol

---

Na4MgHfSiP2O12
Space group Cc (No. 9), 252 atoms in the conventional cell
Cell: a = 15.636 Å, b = 9.012 Å, c = 21.645 Å, β = 90.36 °
Na: neighbours 6 to 8 O at 2.29–3.05 Å
Hf: neighbours 6 O at 1.95–2.17 Å
Mg: neighbours 6 O at 1.95–2.20 Å
Si: neighbours 4 O at 1.59–1.66 Å
P: neighbours 4 O at 1.50–1.56 Å
O: neighbours 0 to 1 Si at 1.59–1.66 Å, 0 to 1 Mg at 1.95–2.20 Å, 1 to 3 Na at 2.29–3.05 Å, 0 to 1 P at 1.50–1.56 Å, 0 to 1 Hf at 1.95–2.17 Å
Volume 254.2 Å³ per formula unit, formation energy -5837 kJ/mol

---

MgCo2P2O8
Space group C2/m (No. 12), 26 atoms in the conventional cell
Cell: a = 8.060 Å, b = 5.477 Å, c = 6.473 Å, β = 93.52 °
Mg ×2; neighbours 6 O at 2.10–2.23 Å, 2 P at 2.34 Å
Co ×2; neighbours 6 O at 1.92–2.28 Å
Co ×2; neighbours 6 O at 1.99–2.21 Å
P ×4; neighbours 4 O at 1.48–1.58 Å, 1 Mg at 2.34 Å
O ×8; neighbours 1 P at 1.58 Å, 1 Mg at 2.10 Å, 2 Co at 2.21–2.28 Å
O ×4; neighbours 1 P at 1.48 Å, 1 Co at 1.99 Å
O ×4; neighbours 1 P at 1.55 Å, 1 Co at 1.92 Å, 1 Mg at 2.23 Å
Volume 142.6 Å³ per formula unit, formation energy -2653 kJ/mol